# CeAu polymorphs (computed, from a machine-learned potential, ±0.3 kcal/mol)

1) Cmcm, 52.2 Å³ per formula unit, energy above the lowest 0.1 kcal/mol; a = 3.897 Å, b = 11.348 Å, c = 4.718 Å
   Ce (0.000, 0.638, 0.750): 7 Au at 3.12–3.18 Å, 10 Ce at 3.90–4.72 Å
   Au (0.000, 0.916, 0.750): 2 Au at 3.03 Å, 7 Ce at 3.12–3.18 Å
2) Pnma, 52.0 Å³ per formula unit, energy above the lowest 0.0 kcal/mol; a = 7.376 Å, b = 4.758 Å, c = 5.926 Å
   Ce (0.183, 0.250, 0.646): 7 Au at 3.13–3.16 Å, 10 Ce at 3.89–4.76 Å
   Au (0.041, 0.250, 0.148): 2 Au at 3.02 Å, 7 Ce at 3.13–3.16 Å